Reaction energies between solids at 0 K (computed)

6 AgF + Sc2Te3 ⟶ 3 Ag2Te + 2 ScF3   -1489 ± 50 kJ/mol
3 Rb2Te + Sc2O3 ⟶ 3 Rb2O + Sc2Te3   1279 ± 40 kJ/mol
3 LiBr + GaN ⟶ Li3N + GaBr3   625 ± 30 kJ/mol

---

BeCl2 + CdSe -> BeSe + CdCl2   12 ± 3 kcal/mol
2 K2O + ZrF4 -> 4 KF + ZrO2   -180 ± 4 kcal/mol
Sr3N2 + 2 AlBr3 -> 3 SrBr2 + 2 AlN   -353 ± 10 kcal/mol
2 Ga2O3 + 3 ZrI4 -> 4 GaI3 + 3 ZrO2   -121 ± 10 kcal/mol
3 BeTe + 2 ScF3 -> 3 BeF2 + Sc2Te3   -40 ± 10 kcal/mol
Li2O + ZnCl2 -> 2 LiCl + ZnO   -36 ± 2 kcal/mol
2 Na2O + HfCl4 -> 4 NaCl + HfO2   -225 ± 4 kcal/mol
Li2S + CdF2 -> 2 LiF + CdS   -58 ± 3 kcal/mol
MgTe + BaSe -> MgSe + BaTe   -7 ± 3 kcal/mol
K2Te + Rb2Se -> K2Se + Rb2Te   -1 ± 4 kcal/mol

---

Ga2O3 + 2 ScI3 ⟶ 2 GaI3 + Sc2O3
Formation energies (eV): Ga2O3 -11.3885; ScI3 -5.1956; GaI3 -2.3300; Sc2O3 -19.9254.
ΔE = 2×(-2.3300) + 1×(-19.9254) − 1×(-11.3885) − 2×(-5.1956) ≈ -2.81 ± 0.2 eV

CaSe + BaTe ⟶ CaTe + BaSe
Formation energies (eV): CaSe -4.63; BaTe -4.20; CaTe -3.79; BaSe -4.79.
ΔE = 1×(-3.79) + 1×(-4.79) − 1×(-4.63) − 1×(-4.20) = 0.25 ± 0.12 eV

3 LiBr + LaN ⟶ Li3N + LaBr3
Formation energies (eV): LiBr -3.573; LaN -2.821; Li3N -1.739; LaBr3 -9.172.
ΔE = 1×(-1.739) + 1×(-9.172) − 3×(-3.573) − 1×(-2.821) ≈ 2.63 ± 0.3 eV

Cs2S + ZnTe ⟶ Cs2Te + ZnS
Formation energies (eV): Cs2S -3.74; ZnTe -1.21; Cs2Te -3.67; ZnS -2.09.
ΔE = 1×(-3.67) + 1×(-2.09) − 1×(-3.74) − 1×(-1.21) = -0.81 ± 0.15 eV

AlBr3 + YCl3 ⟶ AlCl3 + YBr3
Formation energies (eV): AlBr3 -5.15; YCl3 -10.55; AlCl3 -7.37; YBr3 -8.64.
ΔE = 1×(-7.37) + 1×(-8.64) − 1×(-5.15) − 1×(-10.55) = -0.31 ± 0.06 eV

3 ZnI2 + 2 LaN ⟶ Zn3N2 + 2 LaI3
Formation energies (eV): ZnI2 -2.251; LaN -2.821; Zn3N2 -0.239; LaI3 -6.978.
ΔE = 1×(-0.239) + 2×(-6.978) − 3×(-2.251) − 2×(-2.821) ≈ -1.80 ± 0.4 eV

---

2 ZnO + ZrCl4 → 2 ZnCl2 + ZrO2   -59 ± 3 kcal/mol
6 CsBr + La2Se3 → 3 Cs2Se + 2 LaBr3   148 ± 12 kcal/mol
3 MgO + Al2Te3 → 3 MgTe + Al2O3   -53 ± 8 kcal/mol
3 BeI2 + 2 YBr3 → 3 BeBr2 + 2 YI3   -7 ± 3 kcal/mol
NaI + AgF → NaF + AgI   -35 ± 0.7 kcal/mol
6 NaF + Nd2S3 → 3 Na2S + 2 NdF3   27 ± 9 kcal/mol
Cs2O + MgTe → Cs2Te + MgO   -98 ± 3 kcal/mol
3 CaSe + 2 ScBr3 → 3 CaBr2 + Sc2Se3   -49 ± 10 kcal/mol